# Relaxed crystal structures (calculated, ±0.05 eV/atom)

Nd2Cu2Cd
Space group Cmmm (No. 65), 10 atoms in the conventional cell
Cell: a = 4.220 Å, b = 14.299 Å, c = 3.708 Å
Nd ×4 at 0.5000 0.1302 0.0000; neighbours 6 Cu at 2.99–3.04 Å, 4 Cd at 3.37 Å, 7 Nd at 3.71–4.22 Å
Cd ×2 at 0.5000 0.5000 0.5000; neighbours 2 Cu at 2.87 Å, 8 Nd at 3.37 Å
Cu ×4 at 0.5000 0.2990 0.5000; neighbours 2 Cu at 2.53 Å, 1 Cd at 2.87 Å, 6 Nd at 2.99–3.04 Å
Volume 111.9 Å³ per formula unit, formation energy -0.278 eV/atom

La2CuGa
Space group Fm-3m (No. 225), 16 atoms in the conventional cell
Cell: a = 7.414 Å
La ×8 at 0.7500 0.2500 0.7500; neighbours 4 Cu at 3.21 Å, 4 Ga at 3.21 Å, 6 La at 3.71 Å
Ga ×4 at 0.0000 0.0000 0.0000; neighbours 8 La at 3.21 Å
Cu ×4 at 0.0000 0.5000 0.0000; neighbours 8 La at 3.21 Å
Volume 101.9 Å³ per formula unit, formation energy -0.353 eV/atom
Same arrangement of atoms: Eu2HgGe, MgAc2Pb, Ba2ZnIn, Pm2HgGe